# Crystal structures (calculated, machine-learned potential, ±0.03 eV/atom)

SrBi2Br2O3
Space group Cmme (No. 67), 32 atoms in the conventional cell
Cell: a = 5.620 Å, b = 5.709 Å, c = 20.535 Å
Sr ×4 at 0.5000 0.7500 0.5593; neighbours 4 O at 2.34 Å, 4 Br at 3.60–3.64 Å
Bi ×4 at 0.5000 0.7500 0.7568; neighbours 4 O at 2.30 Å, 4 Br at 3.34–3.37 Å
Bi ×4 at 0.5000 0.7500 0.1281; neighbours 4 O at 2.36 Å, 4 Br at 3.16–3.20 Å
Br ×4 at 0.0000 0.2500 0.3308; neighbours 4 Bi at 3.34–3.37 Å, 4 Sr at 3.60–3.64 Å
Br ×4 at 0.5000 0.7500 0.9425; neighbours 4 Bi at 3.16–3.20 Å
O ×8 at 0.2500 0.0000 0.8114; neighbours 4 Bi at 2.30–2.36 Å
O ×4 at 0.2500 0.0000 0.5000; neighbours 4 Sr at 2.34 Å
Volume 164.7 Å³ per formula unit, formation energy -1.465 eV/atom

SrBi3Br3O4
Space group I4mm (No. 107), 22 atoms in the conventional cell
Cell: a = 3.940 Å, c = 28.656 Å
Sr ×2 at 0.5000 0.5000 0.1600; neighbours 4 O at 2.47 Å, 5 Br at 3.18–3.91 Å
Bi ×2 at 0.5000 0.5000 0.4301; neighbours 4 O at 2.29 Å, 4 Br at 3.23 Å
Bi ×2 at 0.0000 0.0000 0.0746; neighbours 4 O at 2.19 Å
Bi ×2 at 0.0000 0.0000 0.3443; neighbours 4 O at 2.35 Å, 4 Br at 3.11 Å
Br ×2 at 0.5000 0.5000 0.2964; neighbours 4 Bi at 3.11 Å, 1 Sr at 3.91 Å
Br ×2 at 0.0000 0.0000 0.2133; neighbours 4 Sr at 3.18 Å
Br ×2 at 0.0000 0.0000 0.4873; neighbours 4 Bi at 3.23 Å
O ×4 at 0.0000 0.5000 0.3892; neighbours 4 Bi at 2.29–2.35 Å
O ×4 at 0.5000 0.0000 0.1079; neighbours 2 Bi at 2.19 Å, 2 Sr at 2.47 Å
Volume 222.4 Å³ per formula unit, formation energy -1.540 eV/atom

SrBiBrO2
Space group Cmcm (No. 63), 20 atoms in the conventional cell
Cell: a = 5.741 Å, b = 12.679 Å, c = 5.624 Å
Sr ×4 at 0.5000 0.6064 0.2500; neighbours 4 O at 2.48 Å, 4 Br at 3.32–3.43 Å
Bi ×4 at 0.0000 0.5793 0.7500; neighbours 4 O at 2.18 Å, 4 Br at 3.56–3.58 Å
Br ×4 at 0.0000 0.7547 0.2500; neighbours 4 Sr at 3.32–3.43 Å, 4 Bi at 3.56–3.58 Å
O ×8 at 0.2321 0.5000 0.0000; neighbours 2 Bi at 2.18 Å, 2 Sr at 2.48 Å
Volume 102.3 Å³ per formula unit, formation energy -2.122 eV/atom

Bi4Ta2Br7O2
Space group P4/mnc (No. 128), 120 atoms in the conventional cell
Cell: a = 14.330 Å, c = 18.203 Å
Ta ×8 at 0.1537 0.3779 0.5000; neighbours 2 O at 1.93 Å, 4 Br at 2.51–2.54 Å
Ta ×8 at 0.0000 0.5000 0.1381; neighbours 2 O at 1.84 Å, 4 Br at 2.49–2.73 Å
Bi ×16 at 0.8973 0.8848 0.3304; neighbours 2 Bi at 3.13 Å
Bi ×16 at 0.0088 0.8458 0.8145; neighbours 2 Br at 3.57–3.59 Å
Br ×16 at 0.6140 0.8703 0.8492; neighbours 1 Ta at 2.49 Å
Br ×8 at 0.2379 0.9555 0.5000; neighbours 1 Ta at 2.54 Å
Br ×8 at 0.5893 0.0893 0.7500; neighbours 2 Ta at 2.73 Å
Br ×8 at 0.0174 0.7600 0.0000; neighbours 1 Ta at 2.51 Å, 2 Bi at 3.59 Å
Br ×16 at 0.2521 0.8058 0.1020; neighbours 1 Ta at 2.52 Å, 1 Bi at 3.57 Å
O ×16 at 0.0639 0.4240 0.9263; neighbours 2 Ta at 1.84–1.93 Å
Volume 467.2 Å³ per formula unit, formation energy -1.104 eV/atom

TbBi2BrO4
Space group P4/mmm (No. 123), 8 atoms in the conventional cell
Cell: a = 3.868 Å, c = 9.090 Å
Tb ×1 at 0.5000 0.5000 0.0000; neighbours 8 O at 2.38 Å
Bi ×2 at 0.0000 0.0000 0.2734; neighbours 4 O at 2.23 Å, 4 Br at 3.42 Å
Br ×1 at 0.5000 0.5000 0.5000; neighbours 8 Bi at 3.42 Å
O ×4 at 0.0000 0.5000 0.1524; neighbours 2 Bi at 2.23 Å, 2 Tb at 2.38 Å
Volume 136.0 Å³ per formula unit, formation energy -2.121 eV/atom

Bi4Te2Br2O9
Space group P1 (No. 1), 17 atoms in the conventional cell
Cell: a = 5.461 Å, b = 5.515 Å, c = 10.808 Å, α = 81.26 °, β = 86.81 °, γ = 87.10 °
Bi ×1 at 0.0197 0.1114 0.1881; neighbours 4 O at 2.24–2.34 Å, 4 Br at 3.13–3.22 Å
Bi ×1 at 0.4755 0.9867 0.4271; neighbours 6 O at 2.13–2.67 Å
Bi ×1 at 0.9610 0.5418 0.4222; neighbours 6 O at 2.15–2.77 Å
Bi ×1 at 0.5026 0.5736 0.1843; neighbours 4 O at 2.18–2.64 Å, 4 Br at 2.95–3.41 Å
Te ×1 at 0.0444 0.8514 0.7302; neighbours 3 O at 1.84–1.99 Å
Te ×1 at 0.4211 0.3620 0.6476; neighbours 4 O at 1.82–2.18 Å
Br ×1 at 0.0317 0.6528 0.0364; neighbours 4 Bi at 3.08–3.24 Å
Br ×1 at 0.5429 0.1640 0.0365; neighbours 4 Bi at 2.95–3.41 Å
O ×1 at 0.7221 0.2433 0.6980; neighbours 1 Te at 1.82 Å
O ×1 at 0.0889 0.9051 0.5542; neighbours 1 Te at 1.88 Å, 2 Bi at 2.48–2.77 Å
O ×1 at 0.7615 0.3331 0.3049; neighbours 4 Bi at 2.20–2.67 Å
O ×1 at 0.2301 0.0868 0.7788; neighbours 2 Te at 1.84–2.18 Å
O ×1 at 0.7731 0.8347 0.3049; neighbours 4 Bi at 2.15–2.64 Å
O ×1 at 0.2617 0.8147 0.3092; neighbours 4 Bi at 2.13–2.43 Å
O ×1 at 0.3223 0.6038 0.7532; neighbours 2 Te at 1.92–1.99 Å
O ×1 at 0.5864 0.6168 0.5202; neighbours 1 Te at 2.02 Å, 2 Bi at 2.20–2.30 Å
O ×1 at 0.2550 0.3178 0.2960; neighbours 4 Bi at 2.18–2.46 Å
Volume 320.9 Å³ per formula unit, formation energy -1.085 eV/atom

Bi4Te2Br2O9
Space group Pm (No. 6), 17 atoms in the conventional cell
Cell: a = 5.559 Å, b = 5.493 Å, c = 9.253 Å, β = 91.13 °
Bi ×1 at 0.9903 0.5000 0.5530; neighbours 10 O at 2.27–2.90 Å
Bi ×1 at 0.4366 0.0000 0.5249; neighbours 9 O at 2.30–2.89 Å
Bi ×1 at 0.9869 0.0000 0.8044; neighbours 4 O at 2.21–2.34 Å, 4 Br at 3.22–3.46 Å
Bi ×1 at 0.5077 0.5000 0.8143; neighbours 4 O at 2.23–2.26 Å, 4 Br at 3.26–3.33 Å
Te ×1 at 0.4904 0.5000 0.2404; neighbours 4 O at 1.93–2.06 Å
Te ×1 at 0.9639 0.0000 0.2865; neighbours 5 O at 1.87–2.38 Å
Br ×1 at 0.5191 0.0000 0.0046; neighbours 4 Bi at 3.22–3.46 Å
Br ×1 at 0.0099 0.5000 0.0093; neighbours 4 Bi at 3.29–3.34 Å
O ×2 at 0.7506 0.7391 0.6889; neighbours 4 Bi at 2.21–2.70 Å
O ×2 at 0.2544 0.2575 0.6861; neighbours 4 Bi at 2.26–2.34 Å
O ×2 at 0.7415 0.7318 0.3326; neighbours 2 Te at 1.97–2.06 Å, 2 Bi at 2.75–2.89 Å
O ×2 at 0.2880 0.2706 0.3382; neighbours 2 Te at 1.93–2.38 Å, 2 Bi at 2.41–2.90 Å
O ×1 at 0.0264 0.0000 0.4861; neighbours 1 Te at 1.87 Å, 3 Bi at 2.30–2.82 Å
Volume 282.5 Å³ per formula unit, formation energy -1.143 eV/atom

Bi10Te2Br4O17
Space group Cm (No. 8), 66 atoms in the conventional cell
Cell: a = 37.168 Å, b = 5.514 Å, c = 5.551 Å, β = 97.87 °
Bi ×2 at 0.7468 0.0000 0.2277; neighbours 10 O at 2.28–2.87 Å
Bi ×2 at 0.7545 0.5000 0.6816; neighbours 9 O at 2.29–2.82 Å
Bi ×2 at 0.5716 0.0000 0.5759; neighbours 4 O at 2.22 Å, 4 Br at 3.51–3.53 Å
Bi ×2 at 0.5718 0.5000 0.0761; neighbours 4 O at 2.22 Å, 4 Br at 3.50–3.53 Å
Bi ×2 at 0.6811 0.0000 0.6762; neighbours 4 O at 2.22–2.25 Å, 4 Br at 3.32–3.35 Å
Bi ×2 at 0.6842 0.5000 0.1614; neighbours 5 O at 2.20–2.90 Å, 4 Br at 3.32–3.49 Å
Bi ×2 at 0.5054 0.0000 0.0151; neighbours 8 O at 2.38–2.55 Å
Bi ×2 at 0.9972 0.0000 0.5080; neighbours 8 O at 2.32–2.61 Å
Bi ×2 at 0.9322 0.0000 0.9482; neighbours 4 O at 2.24 Å, 4 Br at 3.35–3.42 Å
Bi ×2 at 0.9318 0.5000 0.4477; neighbours 4 O at 2.25 Å, 4 Br at 3.35–3.37 Å
Te ×2 at 0.8246 0.0000 0.8059; neighbours 4 O at 1.93–2.09 Å
Te ×2 at 0.8130 0.5000 0.2645; neighbours 5 O at 1.88–2.40 Å
Br ×2 at 0.6304 0.0000 0.1280; neighbours 8 Bi at 3.34–3.53 Å
Br ×2 at 0.6306 0.5000 0.6312; neighbours 8 Bi at 3.32–3.53 Å
Br ×2 at 0.8791 0.0000 0.3948; neighbours 4 Bi at 3.37–3.42 Å
Br ×2 at 0.8805 0.5000 0.9023; neighbours 4 Bi at 3.35–3.37 Å
O ×4 at 0.5433 0.2458 0.2957; neighbours 4 Bi at 2.22–2.61 Å
O ×4 at 0.5433 0.7541 0.8044; neighbours 4 Bi at 2.22–2.61 Å
O ×4 at 0.7126 0.2422 0.4559; neighbours 4 Bi at 2.25–2.34 Å
O ×4 at 0.7121 0.7616 0.9518; neighbours 4 Bi at 2.20–2.73 Å
O ×4 at 0.8004 0.2333 0.0329; neighbours 2 Te at 1.97–2.09 Å, 2 Bi at 2.72–2.82 Å
O ×4 at 0.7996 0.7707 0.5793; neighbours 2 Te at 1.93–2.40 Å, 2 Bi at 2.37–2.87 Å
O ×4 at 0.9620 0.2466 0.2292; neighbours 4 Bi at 2.24–2.55 Å
O ×4 at 0.9621 0.7533 0.7222; neighbours 4 Bi at 2.25–2.54 Å
O ×2 at 0.7626 0.5000 0.2805; neighbours 1 Te at 1.88 Å, 4 Bi at 2.29–2.90 Å
Volume 563.5 Å³ per formula unit, formation energy -1.158 eV/atom